## Crystal structure (calculated, ±0.05 eV/atom)

Mg2CeTm
Space group Fm-3m (No. 225), 16 atoms in the conventional cell
Cell: a = 7.622 Å
Ce ×4 at 0.0000 0.0000 0.0000; neighbours 8 Mg at 3.30 Å, 6 Tm at 3.81 Å
Tm ×4 at 0.5000 0.0000 0.0000; neighbours 8 Mg at 3.30 Å, 6 Ce at 3.81 Å
Mg ×8 at 0.7500 0.7500 0.2500; neighbours 4 Ce at 3.30 Å, 4 Tm at 3.30 Å
Volume 110.7 Å³ per formula unit, formation energy -0.089 eV/atom

* * *

## Crystal structures

Er2Ni3Si5
Space group Ibam (No. 72), 40 atoms in the conventional cell
Cell: a = 9.567 Å, b = 10.987 Å, c = 5.569 Å
Er ×8; neighbours 10 Si at 2.82–3.10 Å, 7 Ni at 2.94–3.34 Å, 4 Er at 3.83–4.01 Å
Si ×4; neighbours 4 Ni at 2.31 Å, 4 Er at 3.01 Å
Si ×8; neighbours 3 Ni at 2.29–2.55 Å, 2 Si at 2.45 Å, 4 Er at 3.04–3.10 Å
Si ×8; neighbours 3 Ni at 2.25–2.34 Å, 2 Si at 2.45 Å, 4 Er at 2.82–2.99 Å
Ni ×4; neighbours 6 Si at 2.34–2.55 Å, 2 Ni at 2.78 Å, 4 Er at 3.23 Å
Ni ×8; neighbours 5 Si at 2.25–2.31 Å, 5 Er at 2.94–3.34 Å
Volume 146.3 Å³ per formula unit, formation energy -0.780 eV/atom

Li2VP2O8
Space group P2_12_12_1 (No. 19), 52 atoms in the conventional cell
Cell: a = 6.762 Å, b = 8.889 Å, c = 10.182 Å
Li ×4; neighbours 3 O at 1.78–2.04 Å
Li ×4; neighbours 5 O at 1.98–2.33 Å
V ×4; neighbours 5 O at 1.58–2.07 Å
P ×4; neighbours 4 O at 1.50–1.59 Å
P ×4; neighbours 4 O at 1.48–1.60 Å
O ×4; neighbours 1 P at 1.53 Å, 1 V at 1.94 Å, 1 Li at 2.33 Å
O ×4; neighbours 1 P at 1.48 Å, 1 Li at 1.78 Å
O ×4; neighbours 1 P at 1.50 Å, 2 Li at 1.96–2.05 Å
O ×4; neighbours 1 P at 1.54 Å, 1 V at 1.98 Å, 1 Li at 2.04 Å
O ×4; neighbours 1 P at 1.53 Å, 1 V at 1.96 Å, 1 Li at 1.98 Å
O ×4; neighbours 1 P at 1.54 Å, 1 Li at 2.04 Å, 1 V at 2.07 Å
O ×4; neighbours 1 V at 1.58 Å, 1 Li at 2.03 Å
O ×4; neighbours 2 P at 1.59 Å
Volume 153.0 Å³ per formula unit, formation energy -2.550 eV/atom

Li6Cr3SbP6O24
Space group P1 (No. 1), 40 atoms in the conventional cell
Cell: a = 8.328 Å, b = 8.349 Å, c = 8.552 Å, α = 61.30 °, β = 62.22 °, γ = 61.06 °
Li ×1; neighbours 5 O at 1.97–2.41 Å
Li ×1; neighbours 4 O at 1.94–2.23 Å
Li ×1; neighbours 4 O at 1.98–2.15 Å
Li ×1; neighbours 5 O at 1.96–2.23 Å
Li ×1; neighbours 4 O at 1.93–2.47 Å
Li ×1; neighbours 4 O at 1.89–2.25 Å
Cr ×1; neighbours 6 O at 1.97–2.05 Å
Cr ×1; neighbours 6 O at 1.91–1.98 Å
Cr ×1; neighbours 6 O at 1.93–2.07 Å
Sb ×1; neighbours 5 O at 2.09–2.24 Å
P ×1; neighbours 4 O at 1.52–1.56 Å
P ×1; neighbours 4 O at 1.52–1.55 Å
P ×1; neighbours 4 O at 1.51–1.55 Å
P ×1; neighbours 4 O at 1.49–1.56 Å
P ×1; neighbours 4 O at 1.51–1.56 Å
P ×1; neighbours 4 O at 1.52–1.54 Å
O ×1; neighbours 1 P at 1.52 Å, 1 Cr at 1.97 Å, 1 Li at 2.14 Å
O ×1; neighbours 1 P at 1.49 Å, 1 Cr at 1.91 Å
O ×1; neighbours 1 P at 1.53 Å, 1 Cr at 1.98 Å, 1 Li at 2.01 Å
O ×1; neighbours 1 P at 1.52 Å, 1 Cr at 1.94 Å, 1 Li at 1.94 Å
O ×1; neighbours 1 P at 1.52 Å, 1 Cr at 1.93 Å, 1 Li at 2.01 Å
O ×1; neighbours 1 P at 1.52 Å, 2 Li at 1.96–2.15 Å
O ×1; neighbours 1 P at 1.53 Å, 1 Cr at 1.97 Å, 1 Li at 1.97 Å
O ×1; neighbours 1 P at 1.55 Å, 1 Li at 1.98 Å, 1 Cr at 1.98 Å
O ×1; neighbours 1 P at 1.53 Å, 1 Cr at 1.94 Å, 1 Li at 2.25 Å
O ×1; neighbours 1 P at 1.55 Å, 1 Li at 1.98 Å, 1 Cr at 2.04 Å
O ×1; neighbours 1 P at 1.55 Å, 2 Li at 2.04–2.23 Å, 1 Sb at 2.24 Å
O ×1; neighbours 1 P at 1.51 Å, 1 Cr at 1.99 Å
O ×1; neighbours 1 P at 1.52 Å, 1 Li at 1.99 Å, 1 Sb at 2.17 Å
O ×1; neighbours 1 P at 1.54 Å, 1 Cr at 1.97 Å, 2 Li at 2.05–2.41 Å
O ×1; neighbours 1 P at 1.55 Å, 1 Li at 1.89 Å, 1 Sb at 2.14 Å
O ×1; neighbours 1 P at 1.56 Å, 1 Li at 2.02 Å, 1 Cr at 2.05 Å
O ×1; neighbours 1 P at 1.55 Å, 2 Li at 1.92–2.18 Å, 1 Cr at 2.07 Å
O ×1; neighbours 1 P at 1.56 Å, 1 Sb at 2.09 Å, 2 Li at 2.29–2.47 Å
O ×1; neighbours 1 P at 1.54 Å, 1 Cr at 2.05 Å, 1 Li at 2.23 Å
O ×1; neighbours 1 P at 1.54 Å, 1 Li at 1.98 Å, 1 Cr at 2.00 Å
O ×1; neighbours 1 P at 1.52 Å, 1 Cr at 1.93 Å, 1 Li at 2.09 Å
O ×1; neighbours 1 P at 1.54 Å, 1 Li at 1.93 Å, 1 Sb at 2.22 Å
O ×1; neighbours 1 P at 1.51 Å, 1 Cr at 1.96 Å
O ×1; neighbours 1 P at 1.56 Å, 1 Cr at 2.00 Å, 1 Li at 2.07 Å
Volume 434.8 Å³ per formula unit, formation energy -2.476 eV/atom